## Relaxed crystal structure (computed, ±0.05 eV per atom)

### Er3Ru4Ge13
Space group Pm-3n (No. 223), 40 atoms in the conventional cell
Cell: a = 8.906 Å
Er ×6 at 0.5000 0.0000 0.2500; neighbours 12 Ge at 3.13–3.18 Å, 4 Ru at 3.15 Å, 2 Er at 4.45 Å
Ge ×2 at 0.0000 0.0000 0.0000
Ge ×24 at 0.3005 0.8537 0.0000; neighbours 2 Ru at 2.45 Å, 1 Ge at 2.61 Å, 3 Er at 3.13–3.18 Å
Ru ×8 at 0.2500 0.7500 0.2500; neighbours 6 Ge at 2.45 Å, 3 Er at 3.15 Å
Volume 353.2 Å³ per formula unit, formation energy -9.41 eV per formula unit
Same arrangement of atoms: Y3Rh4Ge13, Er3Ir4Si13, Nd3Ru4Ge13, Y3Ir4Ge13

## Relaxed crystal structures (±5 kJ/mol per atom)

NiPt12O16
Space group P-1 (No. 2), 29 atoms in the conventional cell
Cell: a = 5.577 Å, b = 5.594 Å, c = 11.142 Å, α = 89.58 °, β = 89.44 °, γ = 89.45 °
Ni ×1 at 0.5000 0.5000 0.5000; neighbours 6 O at 2.12–2.13 Å
Pt ×2 at 0.4883 0.9849 0.3749; neighbours 4 O at 1.98–2.00 Å
Pt ×2 at 0.4952 0.9992 0.8750; neighbours 4 O at 1.97 Å
Pt ×2 at 0.2541 0.5008 0.7482; neighbours 4 O at 1.97–2.04 Å
Pt ×2 at 0.2472 0.4848 0.2431; neighbours 4 O at 1.95–2.00 Å
Pt ×2 at 0.0093 0.7503 0.5049; neighbours 4 O at 1.98–2.01 Å
Pt ×2 at 0.0061 0.7502 0.0037; neighbours 4 O at 1.96 Å
O ×2 at 0.2726 0.7011 0.3844; neighbours 3 Pt at 2.00 Å, 1 Ni at 2.13 Å
O ×2 at 0.2515 0.7437 0.8751; neighbours 3 Pt at 1.97 Å
O ×2 at 0.7827 0.7878 0.6421; neighbours 3 Pt at 1.98–1.99 Å
O ×2 at 0.7727 0.7670 0.1373; neighbours 3 Pt at 1.97 Å
O ×2 at 0.7033 0.2654 0.3873; neighbours 3 Pt at 1.99–2.01 Å, 1 Ni at 2.13 Å
O ×2 at 0.7376 0.2535 0.8761; neighbours 3 Pt at 1.97 Å
O ×2 at 0.2715 0.2789 0.6039; neighbours 3 Pt at 2.00–2.04 Å, 1 Ni at 2.12 Å
O ×2 at 0.2564 0.2539 0.1123; neighbours 3 Pt at 1.95–1.98 Å
Volume 347.6 Å³ per formula unit, formation energy -1438 kJ/mol

Ag2MgO4
Space group P1 (No. 1), 14 atoms in the conventional cell
Cell: a = 6.016 Å, b = 6.080 Å, c = 6.276 Å, α = 91.94 °, β = 118.63 °, γ = 116.20 °
Mg ×1 at 0.0189 0.0461 0.0004; neighbours 4 O at 2.00–2.21 Å
Mg ×1 at 0.7511 0.6337 0.3659; neighbours 6 O at 2.04–2.13 Å
Ag ×1 at 0.5168 0.2225 0.7718; neighbours 4 O at 2.13–2.24 Å
Ag ×1 at 0.7446 0.1227 0.3704; neighbours 6 O at 1.99–2.08 Å
Ag ×1 at 0.2349 0.6185 0.8729; neighbours 6 O at 1.97–2.65 Å
Ag ×1 at 0.2574 0.6215 0.3848; neighbours 6 O at 1.97–2.70 Å
O ×1 at 0.6761 0.3501 0.5341; neighbours 3 Ag at 1.99–2.56 Å, 1 Mg at 2.05 Å
O ×1 at 0.8157 0.3871 0.1884; neighbours 3 Ag at 2.00–2.19 Å, 1 Mg at 2.11 Å
O ×1 at 0.2032 0.7945 0.6113; neighbours 3 Ag at 1.97–2.24 Å, 1 Mg at 2.06 Å
O ×1 at 0.1681 0.3164 0.6602; neighbours 4 Ag at 1.99–2.64 Å
O ×1 at 0.3038 0.9246 0.0859; neighbours 1 Mg at 2.01 Å, 3 Ag at 2.01–2.70 Å
O ×1 at 0.2856 0.4373 0.1368; neighbours 2 Ag at 2.00 Å, 2 Mg at 2.03–2.10 Å
O ×1 at 0.7044 0.8690 0.5819; neighbours 2 Ag at 2.03–2.08 Å, 2 Mg at 2.13–2.21 Å
O ×1 at 0.8194 0.9060 0.1852; neighbours 2 Mg at 2.00–2.04 Å, 2 Ag at 2.05–2.65 Å
Volume 85.9 Å³ per formula unit, formation energy -470 kJ/mol

Tb3GaO6
Space group Cmc2_1 (No. 36), 40 atoms in the conventional cell
Cell: a = 8.882 Å, b = 11.135 Å, c = 5.420 Å
Tb ×4 at 0.0000 0.1033 0.9231; neighbours 7 O at 2.27–2.44 Å
Tb ×8 at 0.6927 0.8946 0.9682; neighbours 7 O at 2.21–2.58 Å
Ga ×4 at 0.0000 0.3071 0.5012; neighbours 4 O at 1.83–1.87 Å
O ×4 at 0.0000 0.2845 0.1663; neighbours 1 Ga at 1.83 Å, 3 Tb at 2.36–2.41 Å
O ×4 at 0.0000 0.4604 0.6400; neighbours 1 Ga at 1.87 Å, 4 Tb at 2.53–2.58 Å
O ×8 at 0.8400 0.9839 0.6964; neighbours 4 Tb at 2.21–2.30 Å
O ×8 at 0.1572 0.7631 0.1775; neighbours 1 Ga at 1.86 Å, 3 Tb at 2.28–2.44 Å
Volume 134.0 Å³ per formula unit, formation energy -3372 kJ/mol

SrLaFeVO6
Space group Pc (No. 7), 20 atoms in the conventional cell
Cell: a = 5.542 Å, b = 5.518 Å, c = 9.418 Å, β = 125.87 °
Sr ×2 at 0.2476 0.7395 0.7502; neighbours 12 O at 2.51–3.03 Å
La ×2 at 0.7582 0.7648 0.2505; neighbours 12 O at 2.46–3.08 Å
V ×2 at 0.4995 0.2510 0.0011; neighbours 6 O at 1.84–1.97 Å
Fe ×2 at 0.0011 0.7487 0.0014; neighbours 6 O at 1.98–2.02 Å
O ×2 at 0.7607 0.4824 0.5316; neighbours 1 V at 1.96 Å, 1 Fe at 1.98 Å, 2 La at 2.48–3.07 Å, 2 Sr at 2.65–2.79 Å
O ×2 at 0.7872 0.0118 0.0290; neighbours 1 V at 1.97 Å, 1 Fe at 1.99 Å, 2 Sr at 2.55–2.98 Å, 2 La at 2.57–2.82 Å
O ×2 at 0.3235 0.7468 0.2597; neighbours 1 V at 1.88 Å, 1 Fe at 2.00 Å, 2 La at 2.46–3.08 Å, 2 Sr at 2.71–2.86 Å
O ×2 at 0.2010 0.5210 0.4675; neighbours 1 V at 1.95 Å, 1 Fe at 1.99 Å, 2 La at 2.48–3.08 Å, 2 Sr at 2.63–2.79 Å
O ×2 at 0.2310 0.9922 0.9693; neighbours 1 V at 1.95 Å, 1 Fe at 1.99 Å, 2 Sr at 2.54–2.98 Å, 2 La at 2.57–2.84 Å
O ×2 at 0.6900 0.7541 0.7395; neighbours 1 V at 1.84 Å, 1 Fe at 2.02 Å, 2 Sr at 2.51–3.03 Å, 2 La at 2.67–2.88 Å
Volume 116.7 Å³ per formula unit, formation energy -2797 kJ/mol

Gd2PtAl6Si4
Space group R-3m (No. 166), 39 atoms in the conventional cell
Cell: a = 4.139 Å, c = 50.854 Å
Gd ×6 at 0.0000 0.0000 0.5663; neighbours 6 Si at 2.93–2.97 Å, 6 Al at 3.41–3.52 Å, 6 Gd at 4.14 Å
Al ×6 at 0.6667 0.3333 0.6515; neighbours 3 Pt at 2.51 Å, 1 Si at 2.63 Å, 6 Al at 2.84–2.96 Å
Al ×6 at 0.6667 0.3333 0.3830; neighbours 1 Pt at 2.52 Å, 3 Si at 2.55 Å, 3 Al at 2.96 Å, 3 Gd at 3.52 Å
Al ×6 at 0.3333 0.6667 0.4817; neighbours 4 Si at 2.48–2.54 Å, 3 Gd at 3.41 Å
Si ×6 at 0.3333 0.6667 0.5315; neighbours 4 Al at 2.48–2.54 Å, 3 Gd at 2.97 Å
Si ×6 at 0.6667 0.3333 0.5998; neighbours 4 Al at 2.55–2.63 Å, 3 Gd at 2.93 Å
Pt ×3 at 0.3333 0.6667 0.6667; neighbours 8 Al at 2.51 Å
Volume 251.5 Å³ per formula unit, formation energy -694 kJ/mol

Tb6Co2In
Space group Immm (No. 71), 36 atoms in the conventional cell
Cell: a = 9.287 Å, b = 9.603 Å, c = 10.056 Å
Tb ×8 at 0.0000 0.7050 0.2368; neighbours 2 Co at 2.73–3.21 Å, 2 In at 3.09–3.30 Å, 12 Tb at 3.39–4.76 Å
Tb ×8 at 0.2861 0.6865 0.0000; neighbours 3 Co at 2.91–3.06 Å, 2 In at 3.20–3.61 Å, 10 Tb at 3.47–3.97 Å
Tb ×8 at 0.3096 0.5000 0.3230; neighbours 3 Co at 2.75–2.92 Å, 1 In at 3.38 Å, 10 Tb at 3.39–3.72 Å
In ×2 at 0.5000 0.0000 0.0000; neighbours 12 Tb at 3.30–3.61 Å
In ×2 at 0.5000 0.0000 0.5000; neighbours 8 Tb at 3.09–3.20 Å, 2 Co at 3.30 Å
Co ×4 at 0.5000 0.3439 0.5000; neighbours 8 Tb at 2.73–3.06 Å, 1 Co at 3.00 Å, 1 In at 3.30 Å
Co ×4 at 0.0000 0.0000 0.6138; neighbours 1 Co at 2.29 Å, 8 Tb at 2.75–3.21 Å
Volume 224.2 Å³ per formula unit, formation energy -239 kJ/mol